Crystal structure (calculated, ±0.05 eV per atom)

### YCr2Si2C
Space group P4/mmm (No. 123), 6 atoms in the conventional cell
Cell: a = 3.960 Å, c = 5.221 Å
Y ×1 at 0.0000 0.0000 0.5000; neighbours 2 C at 2.61 Å, 8 Si at 3.04 Å, 8 Cr at 3.28 Å, 4 Y at 3.96 Å
Cr ×2 at 0.0000 0.5000 0.0000; neighbours 2 C at 1.98 Å, 4 Si at 2.44 Å, 4 Cr at 2.80 Å, 4 Y at 3.28 Å
Si ×2 at 0.5000 0.5000 0.2735; neighbours 1 Si at 2.37 Å, 4 Cr at 2.44 Å, 4 Y at 3.04 Å
C ×1 at 0.0000 0.0000 0.0000; neighbours 4 Cr at 1.98 Å, 2 Y at 2.61 Å
Volume 81.9 Å³ per formula unit, formation energy -2.84 eV per formula unit
Same arrangement of atoms: PrMo2Si2C, CeMo2Si2C, NdCr2Si2C

---

Crystal structure (±1.2 kcal/mol per atom)

Tb2Cr2C3
Space group C2/m (No. 12), 14 atoms in the conventional cell
Cell: a = 10.505 Å, b = 3.352 Å, c = 5.563 Å, β = 105.47 °
Tb ×4 at 0.6064 0.0000 0.3197; neighbours 6 C at 2.46–3.31 Å, 7 Cr at 3.02–3.50 Å, 8 Tb at 3.35–4.76 Å
Cr ×4 at 0.8437 0.0000 0.1105; neighbours 4 C at 1.90–2.01 Å, 4 Cr at 2.63–3.35 Å, 7 Tb at 3.02–3.50 Å
C ×4 at 0.7825 0.5000 0.2313; neighbours 3 Cr at 1.98–2.01 Å, 4 Tb at 2.46–3.31 Å
C ×2 at 0.0000 0.0000 0.0000; neighbours 2 Cr at 1.90 Å, 4 Tb at 2.48 Å
Volume 94.4 Å³ per formula unit, formation energy -56 kcal/mol